# Na3XN6O12, X = Co, Rh and Ir, space group R-3m (No. 166) (calculated, ±0.03 eV per atom)

compound: Na3CoN6O12, Na3RhN6O12, Na3IrN6O12
a (Å): 7.765, 7.900, 7.902
c (Å): 14.653, 14.636, 14.618
volume per formula unit (Å³): 255.1, 263.7, 263.5
energy of formation (eV per formula unit): -15.85, -15.86, -15.71

* * *

# Na3ABr6, A = Gd, Dy, Ho and Tm, space group P2_1/c (No. 14) (±0.03 eV/atom)

{"compound": "Na3GdBr6", "a (Å)": "7.131", "b (Å)": "7.665", "c (Å)": "12.717", "β (°)": "122.9", "volume per formula unit (Å³)": "291.8", "A–Br distance (Å)": "2.79", "energy of formation (eV/atom)": "-1.937"}
{"compound": "Na3DyBr6", "a (Å)": "7.096", "b (Å)": "7.643", "c (Å)": "12.676", "β (°)": "122.9", "volume per formula unit (Å³)": "288.5", "A–Br distance (Å)": "2.77", "energy of formation (eV/atom)": "-1.951"}
{"compound": "Na3HoBr6", "a (Å)": "7.083", "b (Å)": "7.631", "c (Å)": "12.658", "β (°)": "123.0", "volume per formula unit (Å³)": "286.9", "A–Br distance (Å)": "2.75", "energy of formation (eV/atom)": "-1.952"}
{"compound": "Na3TmBr6", "a (Å)": "7.069", "b (Å)": "7.615", "c (Å)": "12.630", "β (°)": "123.1", "volume per formula unit (Å³)": "284.8", "A–Br distance (Å)": "2.73", "energy of formation (eV/atom)": "-1.946"}

* * *

# Na3T2Si2PO12, T = Ti, Zr and Hf, space group Cc (No. 9) (±3 kJ/mol per atom)

compound,a (Å),b (Å),c (Å),β (°),volume per formula unit (Å³),T–O distance (Å),formation energy from the elements (kJ/mol)
Na3Ti2Si2PO12,15.163,8.771,8.766,124.9,239.1,1.79,-5626
Na3Zr2Si2PO12,15.667,9.066,9.023,124.6,263.6,1.96,-5948
Na3Hf2Si2PO12,15.618,9.036,9.000,124.6,261.4,1.95,-6011